## ASmIr2 in Fm-3m (No. 225): A = Pr, Nd, Pm and Tb (calculated, from a machine-learned potential, ±1.2 kcal/mol per atom)

compound,a (Å),volume per formula unit (Å³),formation energy from the elements (kcal/mol)
PrSmIr2,6.953,84.0,-55
NdSmIr2,6.934,83.3,-56
PmSmIr2,6.915,82.7,-58
TbSmIr2,6.858,80.6,-63